Crystal structures (calculated, ±0.05 eV per atom)

MgEuGa
Space group Pnma (No. 62), 12 atoms in the conventional cell
Cell: a = 7.795 Å, b = 4.671 Å, c = 8.478 Å
Eu ×4 at 0.9861 0.7500 0.6813; neighbours 5 Ga at 3.29–3.33 Å, 6 Mg at 3.40–3.66 Å, 6 Eu at 3.87–4.67 Å
Mg ×4 at 0.3510 0.7500 0.4373; neighbours 4 Ga at 2.84–2.90 Å, 6 Eu at 3.40–3.66 Å, 2 Mg at 3.46 Å
Ga ×4 at 0.2171 0.7500 0.1177; neighbours 4 Mg at 2.84–2.90 Å, 5 Eu at 3.29–3.33 Å
Volume 77.2 Å³ per formula unit, formation energy -1.14 eV per formula unit

Mg2EuGa2
Space group I4/mmm (No. 139), 10 atoms in the conventional cell
Cell: a = 4.440 Å, c = 11.785 Å
Eu ×2 at 0.5000 0.5000 0.5000; neighbours 8 Ga at 3.38 Å, 8 Mg at 3.69 Å, 4 Eu at 4.44 Å
Mg ×4 at 0.0000 0.5000 0.2500; neighbours 4 Ga at 2.80 Å, 4 Mg at 3.14 Å, 4 Eu at 3.69 Å
Ga ×4 at 0.0000 0.0000 0.3945; neighbours 1 Ga at 2.49 Å, 4 Mg at 2.80 Å, 4 Eu at 3.38 Å
Volume 116.2 Å³ per formula unit, formation energy -1.91 eV per formula unit
Same arrangement of atoms: SrMg2In2, LuMn2Ge2, YFe2Ge2, HoFe2Ge2

MgEu2Ga3
Space group Cm (No. 8), 12 atoms in the conventional cell
Cell: a = 10.995 Å, b = 4.661 Å, c = 7.659 Å, β = 133.49 °
Eu ×2 at 0.0473 0.0000 0.7985; neighbours 9 Ga at 3.20–3.47 Å, 3 Mg at 3.33–3.50 Å, 6 Eu at 3.86–4.66 Å
Eu ×2 at 0.9524 0.0000 0.1990; neighbours 9 Ga at 3.22–3.54 Å, 3 Mg at 3.22–3.35 Å, 6 Eu at 3.86–4.66 Å
Mg ×2 at 0.1651 0.5000 0.5965; neighbours 4 Ga at 2.74–2.92 Å, 6 Eu at 3.22–3.50 Å
Ga ×2 at 0.8306 0.5000 0.4019; neighbours 3 Ga at 2.71–2.90 Å, 1 Mg at 2.86 Å, 6 Eu at 3.22–3.54 Å
Ga ×2 at 0.3457 0.0000 0.7949; neighbours 2 Ga at 2.63–2.90 Å, 2 Mg at 2.74 Å, 6 Eu at 3.20–3.52 Å
Ga ×2 at 0.6591 0.0000 0.2092; neighbours 3 Ga at 2.63–2.71 Å, 1 Mg at 2.92 Å, 6 Eu at 3.22–3.47 Å
Volume 142.4 Å³ per formula unit, formation energy -2.90 eV per formula unit